## Lowest-energy products of mixtures of solids, 0 K (calculated)

3 SnF4 + 4 Lu -> 3 Sn + 4 LuF3
Formation energies (kJ/mol): SnF4 -1245.78; Lu 0.00; Sn 0.00; LuF3 -1683.22.
ΔE = 3×(0.00) + 4×(-1683.22) − 3×(-1245.78) − 4×(0.00) ≈ -2996 ± 40 kJ/mol

MoS2 + Hf -> Mo + HfS2
Formation energies (kJ/mol): MoS2 -278; Hf 0; Mo 0; HfS2 -515.
ΔE = 1×(0) + 1×(-515) − 1×(-278) − 1×(0) = -237 ± 13 kJ/mol

ThO2 + Re: no products of lower energy found